# Crystal structure (calculated, ±0.05 eV per atom)

### Mg4Si3
Space group P1 (No. 1), 14 atoms in the conventional cell
Cell: a = 4.949 Å, b = 7.387 Å, c = 7.616 Å, α = 94.21 °, β = 101.97 °, γ = 95.19 °
Mg ×1 at 0.8128 0.5524 0.1717; neighbours 5 Si at 2.59–2.92 Å, 5 Mg at 2.97–3.51 Å
Mg ×1 at 0.3022 0.8432 0.0817; neighbours 6 Si at 2.77–3.09 Å, 6 Mg at 2.90–3.46 Å
Mg ×1 at 0.1697 0.0684 0.7107; neighbours 3 Si at 2.82–2.93 Å, 6 Mg at 2.91–3.36 Å
Mg ×1 at 0.6136 0.9506 0.4969; neighbours 5 Si at 2.62–3.10 Å, 6 Mg at 2.91–3.43 Å
Mg ×1 at 0.9518 0.6466 0.6824; neighbours 5 Si at 2.68–2.80 Å, 6 Mg at 3.02–3.33 Å
Mg ×1 at 0.3291 0.4780 0.4660; neighbours 5 Si at 2.79–2.87 Å, 4 Mg at 3.02–3.37 Å
Mg ×1 at 0.7087 0.2893 0.8443; neighbours 5 Si at 2.76–3.00 Å, 6 Mg at 2.94–3.43 Å
Mg ×1 at 0.9719 0.1024 0.2191; neighbours 5 Si at 2.62–2.81 Å, 5 Mg at 2.90–3.51 Å
Si ×1 at 0.4907 0.2267 0.2112; neighbours 2 Si at 2.39–2.45 Å, 6 Mg at 2.62–3.10 Å
Si ×1 at 0.2542 0.4225 0.0095; neighbours 2 Si at 2.39–2.46 Å, 5 Mg at 2.79–3.09 Å
Si ×1 at 0.7499 0.9221 0.8753; neighbours 1 Si at 2.42 Å, 7 Mg at 2.76–3.01 Å
Si ×1 at 0.0906 0.8138 0.4015; neighbours 8 Mg at 2.59–2.87 Å
Si ×1 at 0.4867 0.6244 0.8295; neighbours 2 Si at 2.42–2.46 Å, 6 Mg at 2.68–2.88 Å
Si ×1 at 0.8183 0.3095 0.5002; neighbours 1 Si at 2.45 Å, 7 Mg at 2.72–2.93 Å
Volume 135.0 Å³ per formula unit, formation energy 0.18 eV per formula unit